Relaxed crystal structures (calculated, from a machine-learned potential, ±0.7 kcal/mol per atom)

Bi4V2O11
Space group P1 (No. 1), 51 atoms in the conventional cell
Cell: a = 5.587 Å, b = 8.086 Å, c = 16.515 Å, α = 89.54 °, β = 89.70 °, γ = 69.99 °
V ×1 at 0.6939 0.9842 0.9334; neighbours 5 O at 1.68–2.05 Å
V ×1 at 0.3513 0.9866 0.0653; neighbours 5 O at 1.68–1.95 Å
V ×1 at 0.3400 0.9923 0.7518; neighbours 4 O at 1.70–1.76 Å
V ×1 at 0.7018 0.9922 0.2393; neighbours 4 O at 1.65–1.76 Å
V ×1 at 0.7379 0.9964 0.5850; neighbours 6 O at 1.62–2.37 Å
V ×1 at 0.1988 0.9825 0.4372; neighbours 4 O at 1.69–1.78 Å
Bi ×1 at 0.6289 0.3151 0.7547; neighbours 7 O at 2.17–2.90 Å
Bi ×1 at 0.0566 0.3338 0.2523; neighbours 6 O at 2.18–2.82 Å
Bi ×1 at 0.4148 0.6372 0.9152; neighbours 7 O at 2.19–2.92 Å
Bi ×1 at 0.9723 0.6433 0.0821; neighbours 8 O at 2.22–2.92 Å
Bi ×1 at 0.9634 0.6349 0.7449; neighbours 6 O at 2.17–2.65 Å
Bi ×1 at 0.3771 0.6712 0.2456; neighbours 6 O at 2.17–2.69 Å
Bi ×1 at 0.1502 0.3173 0.5779; neighbours 6 O at 2.14–2.82 Å
Bi ×1 at 0.5646 0.3487 0.4212; neighbours 6 O at 2.18–2.88 Å
Bi ×1 at 0.4777 0.6651 0.5907; neighbours 7 O at 2.16–2.81 Å
Bi ×1 at 0.9126 0.6653 0.4094; neighbours 7 O at 2.19–2.84 Å
Bi ×1 at 0.0690 0.3183 0.9168; neighbours 8 O at 2.23–2.74 Å
Bi ×1 at 0.6287 0.3282 0.0857; neighbours 7 O at 2.20–2.76 Å
O ×1 at 0.3678 0.9818 0.9509; neighbours 2 V at 1.85–1.89 Å, 2 Bi at 2.72–2.78 Å
O ×1 at 0.6857 0.9859 0.0450; neighbours 2 V at 1.84–1.89 Å, 2 Bi at 2.75 Å
O ×1 at 0.2617 0.4637 0.6684; neighbours 4 Bi at 2.14–2.65 Å
O ×1 at 0.2416 0.5094 0.3270; neighbours 4 Bi at 2.17–2.40 Å
O ×1 at 0.7895 0.7700 0.6118; neighbours 1 V at 1.80 Å, 2 Bi at 2.21–2.50 Å
O ×1 at 0.4581 0.9163 0.4988; neighbours 2 V at 1.70–2.37 Å, 1 Bi at 2.50 Å
O ×1 at 0.7378 0.1786 0.9182; neighbours 1 V at 1.69 Å, 2 Bi at 2.48–2.90 Å
O ×1 at 0.0999 0.1742 0.0684; neighbours 1 V at 1.68 Å, 2 Bi at 2.51–2.74 Å
O ×1 at 0.5893 0.9767 0.8149; neighbours 2 V at 1.71–2.05 Å
O ×1 at 0.4408 0.0002 0.1782; neighbours 2 V at 1.76–1.95 Å
O ×1 at 0.4223 0.0594 0.6571; neighbours 2 V at 1.76–2.04 Å, 1 Bi at 2.49 Å
O ×1 at 0.6159 0.9872 0.3345; neighbours 1 V at 1.65 Å, 1 Bi at 2.84 Å
O ×1 at 0.3119 0.7889 0.7471; neighbours 1 V at 1.71 Å, 2 Bi at 2.65–2.81 Å
O ×1 at 0.9519 0.7979 0.2180; neighbours 1 V at 1.75 Å, 2 Bi at 2.29–2.56 Å
O ×1 at 0.5533 0.2192 0.5456; neighbours 1 V at 1.86 Å, 2 Bi at 2.18–2.31 Å
O ×1 at 0.2240 0.8391 0.3608; neighbours 1 V at 1.69 Å, 2 Bi at 2.33–2.70 Å
O ×1 at 0.7931 0.4870 0.1605; neighbours 4 Bi at 2.18–2.69 Å
O ×1 at 0.7666 0.4836 0.8333; neighbours 4 Bi at 2.21–2.39 Å
O ×1 at 0.2194 0.5084 0.4897; neighbours 4 Bi at 2.19–2.79 Å
O ×1 at 0.7585 0.4776 0.6720; neighbours 4 Bi at 2.17–2.63 Å
O ×1 at 0.7543 0.5043 0.3282; neighbours 4 Bi at 2.18–2.49 Å
O ×1 at 0.0844 0.1584 0.7875; neighbours 1 V at 1.70 Å, 2 Bi at 2.48 Å
O ×1 at 0.7700 0.1827 0.2245; neighbours 1 V at 1.72 Å, 2 Bi at 2.37–2.57 Å
O ×1 at 0.7110 0.5191 0.4926; neighbours 4 Bi at 2.16–2.82 Å
O ×1 at 0.7569 0.4945 0.9969; neighbours 4 Bi at 2.26–2.43 Å
O ×1 at 0.2735 0.4780 0.9975; neighbours 4 Bi at 2.19–2.43 Å
O ×1 at 0.9394 0.7965 0.9200; neighbours 1 V at 1.68 Å, 2 Bi at 2.53–2.92 Å
O ×1 at 0.3007 0.7945 0.0759; neighbours 1 V at 1.68 Å, 2 Bi at 2.53–2.92 Å
O ×1 at 0.2770 0.4721 0.8321; neighbours 4 Bi at 2.24–2.41 Å
O ×1 at 0.2835 0.4812 0.1625; neighbours 4 Bi at 2.22–2.49 Å
O ×1 at 0.9183 0.0450 0.6501; neighbours 1 V at 1.62 Å, 1 Bi at 2.83 Å
O ×1 at 0.9494 0.9495 0.4951; neighbours 2 V at 1.78–1.85 Å, 1 Bi at 2.78 Å
O ×1 at 0.1117 0.1984 0.4116; neighbours 1 V at 1.69 Å, 2 Bi at 2.82–2.88 Å
Volume 233.7 Å³ per formula unit, formation energy -685 kcal/mol

Bi25VO40
Space group P1 (No. 1), 66 atoms in the conventional cell
Cell: a = 8.796 Å, b = 8.900 Å, c = 14.386 Å, α = 89.99 °, β = 89.98 °, γ = 70.24 °
V: neighbours 4 O at 1.72 Å
Bi: neighbours 4 to 6 O at 2.05–2.89 Å
O: neighbours 0 to 1 V at 1.72 Å, 3 to 4 Bi at 2.05–2.89 Å
Volume 1059.8 Å³ per formula unit, formation energy -1924 kcal/mol

Bi23V4O44
Space group P1 (No. 1), 71 atoms in the conventional cell
Cell: a = 11.367 Å, b = 11.401 Å, c = 11.553 Å, α = 93.49 °, β = 117.88 °, γ = 116.65 °
V: neighbours 4 to 5 O at 1.66–1.98 Å
Bi: neighbours 4 to 7 O at 2.05–2.92 Å
O: neighbours 1 to 4 Bi at 2.05–2.92 Å, 0 to 1 V at 1.66–1.98 Å, 0 to 1 O at 1.48 Å
Volume 1111.3 Å³ per formula unit, formation energy -2250 kcal/mol

BiVO3
Space group R3m (No. 160), 15 atoms in the conventional cell
Cell: a = 5.593 Å, c = 6.995 Å
V ×3 at 0.3333 0.6667 0.6654; neighbours 6 O at 1.96–2.05 Å
Bi ×3 at 0.3333 0.6667 0.0861; neighbours 9 O at 2.20–2.90 Å
O ×9 at 0.6489 0.8244 0.8606; neighbours 2 V at 1.96–2.05 Å, 3 Bi at 2.20–2.90 Å
Volume 63.2 Å³ per formula unit, formation energy -212 kcal/mol
Same arrangement of atoms: FeBiO3, PbSbO3

Bi3V16O32
Space group P-1 (No. 2), 51 atoms in the conventional cell
Cell: a = 7.094 Å, b = 8.281 Å, c = 10.176 Å, α = 100.41 °, β = 99.06 °, γ = 96.45 °
V ×2 at 0.8158 0.8002 0.2797; neighbours 6 O at 1.83–2.05 Å
V ×2 at 0.5261 0.4304 0.2500; neighbours 6 O at 1.90–2.04 Å
V ×2 at 0.8094 0.5556 0.0266; neighbours 6 O at 1.76–2.02 Å
V ×2 at 0.5245 0.1787 0.9962; neighbours 6 O at 1.90–2.02 Å
V ×2 at 0.8131 0.3088 0.7815; neighbours 6 O at 1.76–2.05 Å
V ×2 at 0.4784 0.3217 0.5011; neighbours 6 O at 1.86–1.99 Å
V ×2 at 0.5281 0.9336 0.7444; neighbours 6 O at 1.75–2.02 Å
V ×2 at 0.1857 0.9507 0.4693; neighbours 6 O at 1.90–2.04 Å
Bi ×2 at 0.0141 0.7391 0.7249; neighbours 4 O at 2.28–2.59 Å
Bi ×1 at 0.0000 0.0000 0.0000; neighbours 4 O at 2.40 Å
O ×2 at 0.6418 0.4794 0.4414; neighbours 3 V at 1.89–1.98 Å
O ×2 at 0.9565 0.7792 0.1223; neighbours 3 V at 2.01–2.05 Å, 1 Bi at 2.41 Å
O ×2 at 0.7095 0.5774 0.1946; neighbours 3 V at 1.90–1.94 Å
O ×2 at 0.3748 0.3598 0.0625; neighbours 3 V at 1.76–2.01 Å
O ×2 at 0.6554 0.2284 0.1922; neighbours 3 V at 2.01–2.04 Å, 1 Bi at 2.33 Å
O ×2 at 0.9591 0.5235 0.8762; neighbours 3 V at 1.95–2.02 Å, 1 Bi at 2.59 Å
O ×2 at 0.7140 0.3266 0.9484; neighbours 3 V at 1.90–1.93 Å
O ×2 at 0.6275 0.3888 0.6887; neighbours 3 V at 1.76–2.02 Å
O ×2 at 0.3732 0.1044 0.8100; neighbours 3 V at 1.83–1.98 Å
O ×2 at 0.6561 0.9809 0.9395; neighbours 3 V at 2.00–2.02 Å, 1 Bi at 2.40 Å
O ×2 at 0.2940 0.1829 0.5552; neighbours 3 V at 1.86–1.98 Å
O ×2 at 0.0437 0.9665 0.6291; neighbours 3 V at 2.03–2.05 Å, 1 Bi at 2.28 Å
O ×2 at 0.9602 0.2634 0.6333; neighbours 3 V at 1.87–1.97 Å
O ×2 at 0.7020 0.0747 0.7036; neighbours 3 V at 1.75–2.03 Å
O ×2 at 0.3436 0.2637 0.3088; neighbours 3 V at 1.99–2.02 Å, 1 Bi at 2.50 Å
O ×2 at 0.6172 0.1452 0.4372; neighbours 3 V at 1.90–1.93 Å
Volume 574.4 Å³ per formula unit, formation energy -2759 kcal/mol

Bi8V2O17
Space group P1 (No. 1), 27 atoms in the conventional cell
Cell: a = 6.218 Å, b = 6.297 Å, c = 12.764 Å, α = 101.58 °, β = 101.80 °, γ = 91.58 °
V ×1 at 0.1011 0.6752 0.5015; neighbours 5 O at 1.66–2.04 Å
V ×1 at 0.7337 0.7350 0.0198; neighbours 4 O at 1.68–1.80 Å
Bi ×1 at 0.3445 0.3201 0.3556; neighbours 6 O at 2.13–2.72 Å
Bi ×1 at 0.8531 0.2753 0.8323; neighbours 5 O at 2.10–2.91 Å
Bi ×1 at 0.1968 0.1778 0.5892; neighbours 5 O at 2.12–2.52 Å
Bi ×1 at 0.7699 0.3038 0.1717; neighbours 4 O at 2.08–2.88 Å
Bi ×1 at 0.5956 0.8675 0.4111; neighbours 6 O at 2.09–2.75 Å
Bi ×1 at 0.2704 0.6594 0.1448; neighbours 5 O at 2.05–2.65 Å
Bi ×1 at 0.2624 0.6312 0.8202; neighbours 5 O at 2.09–2.85 Å
Bi ×1 at 0.7005 0.6960 0.6696; neighbours 5 O at 2.13–2.74 Å
O ×1 at 0.1773 0.4013 0.9072; neighbours 2 Bi at 2.10 Å
O ×1 at 0.7839 0.4686 0.0459; neighbours 1 V at 1.80 Å, 2 Bi at 2.09–2.88 Å
O ×1 at 0.1029 0.3611 0.4545; neighbours 1 V at 1.95 Å, 2 Bi at 2.14–2.25 Å
O ×1 at 0.0881 0.4390 0.2413; neighbours 3 Bi at 2.08–2.43 Å
O ×1 at 0.4118 0.4109 0.7167; neighbours 3 Bi at 2.09–2.74 Å
O ×1 at 0.5651 0.5352 0.2400; neighbours 4 Bi at 2.13–2.72 Å
O ×1 at 0.9347 0.4736 0.7204; neighbours 3 Bi at 2.14–2.25 Å
O ×1 at 0.8258 0.6312 0.5225; neighbours 1 V at 1.81 Å, 2 Bi at 2.15–2.53 Å
O ×1 at 0.3936 0.6422 0.4534; neighbours 1 V at 2.04 Å, 2 Bi at 2.09–2.13 Å
O ×1 at 0.2372 0.8020 0.6274; neighbours 1 V at 1.68 Å, 2 Bi at 2.52–2.85 Å
O ×1 at 0.9526 0.9095 0.0831; neighbours 1 V at 1.68 Å, 2 Bi at 2.65–2.88 Å
O ×1 at 0.6882 0.7044 0.8814; neighbours 1 V at 1.70 Å, 3 Bi at 2.60–2.91 Å
O ×1 at 0.4735 0.1300 0.5166; neighbours 3 Bi at 2.12–2.58 Å
O ×1 at 0.3405 0.9150 0.2768; neighbours 3 Bi at 2.05–2.54 Å
O ×1 at 0.9193 0.9789 0.7399; neighbours 2 Bi at 2.10–2.13 Å
O ×1 at 0.0439 0.8673 0.4298; neighbours 1 V at 1.66 Å, 2 Bi at 2.52–2.75 Å
O ×1 at 0.5017 0.8286 0.0592; neighbours 1 V at 1.70 Å, 1 Bi at 2.33 Å
Volume 478.0 Å³ per formula unit, formation energy -887 kcal/mol

YBiV2O8
Space group I-4m2 (No. 119), 24 atoms in the conventional cell
Cell: a = 7.196 Å, c = 6.332 Å
Y ×2 at 0.0000 0.5000 0.2500; neighbours 8 O at 2.32–2.42 Å
V ×2 at 0.5000 0.0000 0.2500; neighbours 4 O at 1.71 Å
V ×2 at 0.0000 0.0000 0.0000; neighbours 4 O at 1.72 Å
Bi ×2 at 0.5000 0.5000 0.0000; neighbours 8 O at 2.35–2.48 Å
O ×8 at 0.6800 0.0000 0.4263; neighbours 1 V at 1.71 Å, 1 Bi at 2.35 Å, 1 Y at 2.42 Å
O ×8 at 0.5000 0.3142 0.6696; neighbours 1 V at 1.72 Å, 1 Y at 2.32 Å, 1 Bi at 2.48 Å
Volume 163.9 Å³ per formula unit, formation energy -714 kcal/mol
Same arrangement of atoms: TbGdP2O8, CaZrV2O8

Bi17W3O34
Space group P1 (No. 1), 54 atoms in the conventional cell
Cell: a = 10.226 Å, b = 10.382 Å, c = 10.420 Å, α = 108.04 °, β = 114.18 °, γ = 105.33 °
Bi ×1 at 0.0282 0.6921 0.8922; neighbours 7 O at 2.12–2.88 Å
Bi ×1 at 0.6819 0.4276 0.4848; neighbours 6 O at 2.06–2.85 Å
Bi ×1 at 0.1195 0.4848 0.6075; neighbours 5 O at 2.26–2.82 Å
Bi ×1 at 0.5615 0.5960 0.7560; neighbours 5 O at 2.07–2.84 Å
Bi ×1 at 0.7822 0.2127 0.1625; neighbours 6 O at 2.16–2.73 Å
Bi ×1 at 0.2191 0.3335 0.3181; neighbours 5 O at 2.09–2.52 Å
Bi ×1 at 0.1620 0.4271 0.9680; neighbours 5 O at 2.10–2.75 Å
Bi ×1 at 0.8270 0.1135 0.5284; neighbours 6 O at 2.15–2.83 Å
Bi ×1 at 0.4907 0.8053 0.0720; neighbours 5 O at 2.03–2.73 Å
Bi ×1 at 0.2855 0.2014 0.6521; neighbours 6 O at 2.16–2.74 Å
Bi ×1 at 0.6987 0.2895 0.7962; neighbours 6 O at 2.11–2.85 Å
Bi ×1 at 0.9400 0.9478 0.2534; neighbours 5 O at 2.11–2.64 Å
Bi ×1 at 0.5072 0.7170 0.4063; neighbours 6 O at 2.09–2.84 Å
Bi ×1 at 0.9788 0.8102 0.5586; neighbours 5 O at 2.16–2.65 Å
Bi ×1 at 0.3968 0.9018 0.7267; neighbours 4 O at 2.06–2.30 Å
Bi ×1 at 0.0334 0.6006 0.2493; neighbours 6 O at 2.14–2.83 Å
Bi ×1 at 0.3640 0.1177 0.0336; neighbours 7 O at 2.12–2.84 Å
W ×1 at 0.3065 0.9872 0.2919; neighbours 5 O at 1.74–2.01 Å
W ×1 at 0.6225 0.4846 0.1315; neighbours 6 O at 1.76–2.32 Å
W ×1 at 0.8897 0.0116 0.9007; neighbours 5 O at 1.78–2.34 Å
O ×1 at 0.9366 0.5750 0.6148; neighbours 4 Bi at 2.16–2.65 Å
O ×1 at 0.7771 0.6181 0.7766; neighbours 3 Bi at 2.07–2.63 Å
O ×1 at 0.3736 0.1805 0.3236; neighbours 1 W at 1.81 Å, 3 Bi at 2.52–2.84 Å
O ×1 at 0.2655 0.6132 0.9419; neighbours 4 Bi at 2.10–2.82 Å
O ×1 at 0.4611 0.5508 0.5198; neighbours 3 Bi at 2.07–2.43 Å
O ×1 at 0.9756 0.4918 0.9266; neighbours 3 Bi at 2.11–2.49 Å
O ×1 at 0.5242 0.0385 0.9997; neighbours 4 Bi at 2.12–2.73 Å
O ×1 at 0.7185 0.2691 0.5562; neighbours 3 Bi at 2.06–2.54 Å
O ×1 at 0.2261 0.3332 0.5216; neighbours 3 Bi at 2.09–2.30 Å
O ×1 at 0.3522 0.9261 0.1293; neighbours 1 W at 1.91 Å, 3 Bi at 2.26–2.88 Å
O ×1 at 0.0021 0.1065 0.1763; neighbours 3 Bi at 2.11–2.73 Å, 1 W at 2.34 Å
O ×1 at 0.0609 0.3160 0.6936; neighbours 3 Bi at 2.20–2.34 Å
O ×1 at 0.5246 0.3653 0.7095; neighbours 3 Bi at 2.11–2.28 Å
O ×1 at 0.8184 0.1025 0.3153; neighbours 3 Bi at 2.15–2.37 Å
O ×1 at 0.5985 0.8339 0.2981; neighbours 3 Bi at 2.03–2.67 Å
O ×1 at 0.2002 0.0406 0.4118; neighbours 1 W at 2.01 Å, 2 Bi at 2.16–2.19 Å
O ×1 at 0.9356 0.2098 0.9642; neighbours 1 W at 1.81 Å, 2 Bi at 2.75–2.85 Å
O ×1 at 0.4331 0.3059 0.9759; neighbours 1 W at 1.87 Å, 2 Bi at 2.24–2.74 Å
O ×1 at 0.7410 0.4038 0.0431; neighbours 1 W at 2.00 Å, 3 Bi at 2.27–2.68 Å
O ×1 at 0.9946 0.9960 0.5004; neighbours 4 Bi at 2.18–2.57 Å
O ×1 at 0.5828 0.5954 0.0357; neighbours 1 W at 1.76 Å, 2 Bi at 2.58–2.84 Å
O ×1 at 0.8033 0.9435 0.6913; neighbours 1 W at 1.78 Å, 2 Bi at 2.83 Å
O ×1 at 0.4667 0.1041 0.7218; neighbours 3 Bi at 2.06–2.31 Å
O ×1 at 0.0985 0.8255 0.1540; neighbours 1 W at 1.88 Å, 3 Bi at 2.32–2.83 Å
O ×1 at 0.2321 0.9560 0.7830; neighbours 3 Bi at 2.15–2.29 Å
O ×1 at 0.5527 0.5402 0.2706; neighbours 1 W at 1.87 Å, 2 Bi at 2.23–2.85 Å
O ×1 at 0.8418 0.6327 0.3015; neighbours 1 W at 1.94 Å, 2 Bi at 2.24–2.31 Å
O ×1 at 0.0589 0.9709 0.9468; neighbours 1 W at 1.80 Å, 2 Bi at 2.67 Å
O ×1 at 0.7222 0.9007 0.9038; neighbours 1 W at 1.81 Å, 1 Bi at 2.69 Å
O ×1 at 0.4413 0.9555 0.4327; neighbours 1 W at 1.74 Å, 1 Bi at 2.70 Å
O ×1 at 0.1511 0.7739 0.5016; neighbours 3 Bi at 2.16–2.25 Å
O ×1 at 0.6707 0.3339 0.2520; neighbours 3 Bi at 2.16–2.71 Å, 1 W at 2.32 Å
O ×1 at 0.2621 0.5909 0.2328; neighbours 3 Bi at 2.09–2.44 Å
O ×1 at 0.0511 0.4387 0.3343; neighbours 4 Bi at 2.14–2.50 Å
Volume 856.4 Å³ per formula unit, formation energy -1728 kcal/mol


Relaxed crystal structures (±0.03 eV per atom)

ZnBiTiO5
Space group Pc (No. 7), 32 atoms in the conventional cell
Cell: a = 5.209 Å, b = 10.731 Å, c = 8.259 Å, β = 107.89 °
Ti ×2 at 0.1407 0.1385 0.9526
Ti ×2 at 0.8863 0.3766 0.0601
Zn ×2 at 0.5254 0.8553 0.1590
Zn ×2 at 0.4608 0.6438 0.8326
Bi ×2 at 0.0308 0.6557 0.1475
Bi ×2 at 0.9403 0.8597 0.8290
O ×2 at 0.8587 0.6766 0.3416
O ×2 at 0.2992 0.7855 0.2996
O ×2 at 0.1876 0.5211 0.6986
O ×2 at 0.7544 0.2064 0.5155
O ×2 at 0.7303 0.4614 0.5004
O ×2 at 0.6855 0.3079 0.1774
O ×2 at 0.2275 0.2836 0.4765
O ×2 at 0.1571 0.2383 0.1416
O ×2 at 0.3019 0.0100 0.5168
O ×2 at 0.8145 0.9253 0.3513
Volume 109.8 Å³ per formula unit, formation energy -15.74 eV per formula unit

TlBi25O39
Space group P1 (No. 1), 65 atoms in the conventional cell
Cell: a = 8.827 Å, b = 8.840 Å, c = 14.331 Å, α = 90.37 °, β = 90.30 °, γ = 109.75 °
Tl: neighbours 4 O at 2.11–2.15 Å
Bi: neighbours 3 to 5 O at 2.05–2.78 Å
O: neighbours 3 to 4 Bi at 2.05–2.78 Å, 0 to 1 Tl at 2.11–2.15 Å
Volume 1052.4 Å³ per formula unit, formation energy -76.05 eV per formula unit